## Isostructural K2JAlCl6, J = Na, Rb and Cs, Fm-3m (No. 225) (calculated, machine-learned potential, ±3 kJ/mol per atom)

| compound | a (Å) | volume per formula unit (Å³) | formation energy (kJ/mol) |
| --- | --- | --- | --- |
| K2NaAlCl6 | 9.921 | 244.1 | -2016 |
| K2RbAlCl6 | 10.580 | 296.1 | -1978 |
| K2CsAlCl6 | 10.889 | 322.8 | -1947 |

* * *

## Mixtures of solids and their lowest-energy products at 0 K

AlCl3 + NbCl5: no products of lower energy found

RhF3 + Sc → Rh + ScF3
Formation energies (kcal/mol): RhF3 -152; Sc 0; Rh 0; ScF3 -395.
ΔE = 1×(0) + 1×(-395) − 1×(-152) − 1×(0) = -243 ± 2 kcal/mol

Co2S3 + Er2S3: no products of lower energy found

IrCl3 + HfCl4: no products of lower energy found

KF + Ni: no products of lower energy found

Bi2O3 + 3 Be → 2 Bi + 3 BeO
Formation energies (kcal/mol): Bi2O3 -137; Be 0; Bi 0; BeO -146.
ΔE = 2×(0) + 3×(-146) − 1×(-137) − 3×(0) = -301 ± 4 kcal/mol

2 Ir2S3 + 3 Th → 4 Ir + 3 ThS2
Formation energies (kcal/mol): Ir2S3 -52.2; Th 0.0; Ir 0.0; ThS2 -159.5.
ΔE = 4×(0.0) + 3×(-159.5) − 2×(-52.2) − 3×(0.0) ≈ -374 ± 30 kcal/mol

Tl2O + Pm2O3: no products of lower energy found

* * *

## Solid-state reactions, energies at 0 K

2 AlCl3 + Lu2Se3 = Al2Se3 + 2 LuCl3   29 ± 40 kJ/mol
3 MgSe + 2 AlCl3 = 3 MgCl2 + Al2Se3   -137 ± 40 kJ/mol

* * *

## Relaxed crystal structures (±0.03 eV/atom)

Hg2AlSbCl4
Space group Pna2_1 (No. 33), 64 atoms in the conventional cell
Cell: a = 17.415 Å, b = 8.718 Å, c = 11.945 Å
Al ×4 at 0.1217 0.1688 0.9895
Al ×4 at 0.6345 0.8374 0.7091
Hg ×4 at 0.1255 0.4175 0.3302
Hg ×4 at 0.4927 0.7586 0.0998
Hg ×4 at 0.1214 0.9193 0.3648
Hg ×4 at 0.7429 0.7983 0.0951
Sb ×4 at 0.6179 0.8160 0.2224
Sb ×4 at 0.6292 0.3149 0.4746
Cl ×4 at 0.9468 0.3064 0.3415
Cl ×4 at 0.0572 0.1221 0.8407
Cl ×4 at 0.7963 0.1375 0.1929
Cl ×4 at 0.4381 0.5764 0.6319
Cl ×4 at 0.2053 0.4697 0.7507
Cl ×4 at 0.7695 0.9408 0.4714
Cl ×4 at 0.8665 0.5924 0.5163
Cl ×4 at 0.5728 0.8835 0.5573
Volume 226.7 Å³ per formula unit, formation energy -1.144 eV/atom

---

HoAl3Cl12
Space group P3_112 (No. 151), 48 atoms in the conventional cell
Cell: a = 10.340 Å, c = 15.365 Å
Ho ×3 at 0.3350 0.1675 0.0000
Al ×3 at 0.0696 0.9304 0.8333
Al ×6 at 0.4451 0.4161 0.6001
Cl ×6 at 0.3221 0.5027 0.5429
Cl ×6 at 0.1285 0.2746 0.2814
Cl ×6 at 0.5452 0.0179 0.2756
Cl ×6 at 0.8382 0.3401 0.1982
Cl ×6 at 0.9920 0.1667 0.4846
Cl ×6 at 0.3414 0.1562 0.3811
Volume 474.2 Å³ per formula unit, formation energy -2.018 eV/atom
Same arrangement of atoms: DyAl3Cl12, TbAl3Cl12, YAl3Cl12

---

AlICl6
Space group P2_1 (No. 4), 16 atoms in the conventional cell
Cell: a = 6.100 Å, b = 10.831 Å, c = 6.936 Å, β = 98.71 °
Al ×2 at 0.5896 0.9109 0.0237
I ×2 at 0.9909 0.2515 0.3073
Cl ×2 at 0.3098 0.2254 0.0465
Cl ×2 at 0.2816 0.7914 0.5030
Cl ×2 at 0.7960 0.6254 0.4700
Cl ×2 at 0.7056 0.9513 0.3193
Cl ×2 at 0.2298 0.9064 0.9953
Cl ×2 at 0.3053 0.5367 0.1748
Volume 226.5 Å³ per formula unit, formation energy -1.049 eV/atom

---

Na8Al6Si6IClO24
Space group P23 (No. 195), 46 atoms in the conventional cell
Cell: a = 8.909 Å
Na ×4 at 0.8065 0.1935 0.8065
Na ×4 at 0.3188 0.3188 0.6812
Al ×6 at 0.0000 0.5000 0.7503
Si ×6 at 0.5000 0.0000 0.7494
I ×1 at 0.0000 0.0000 0.0000
Cl ×1 at 0.5000 0.5000 0.5000
O ×12 at 0.8491 0.4419 0.8596
O ×12 at 0.3506 0.3603 0.9407
Volume 707.1 Å³ per formula unit, formation energy -3.036 eV/atom

---

AlInCl4
Space group Pnma (No. 62), 24 atoms in the conventional cell
Cell: a = 10.575 Å, b = 6.954 Å, c = 9.259 Å
Al ×4 at 0.5661 0.2500 0.3116
In ×4 at 0.6943 0.2500 0.7885
Cl ×8 at 0.4309 0.5016 0.8247
Cl ×4 at 0.2657 0.7500 0.5610
Cl ×4 at 0.3991 0.2500 0.4400
Volume 170.2 Å³ per formula unit, formation energy -1.606 eV/atom

---

Rb2AlInCl6
Space group Fm-3m (No. 225), 40 atoms in the conventional cell
Cell: a = 10.535 Å
Rb ×8 at 0.2500 0.2500 0.7500
Al ×4 at 0.0000 0.0000 0.0000
In ×4 at 0.5000 0.0000 0.0000
Cl ×24 at 0.2196 0.0000 0.0000
Volume 292.3 Å³ per formula unit, formation energy -1.835 eV/atom
Same arrangement of atoms: Cs2NaAlF6, Cs2InBiF6, Ca2BiSbO6

---

K3AlCl6
Space group Fm-3m (No. 225), 40 atoms in the conventional cell
Cell: a = 10.351 Å
K ×8 at 0.2500 0.2500 0.7500
K ×4 at 0.0000 0.5000 0.0000
Al ×4 at 0.0000 0.0000 0.0000
Cl ×24 at 0.2226 0.0000 0.0000
Volume 277.3 Å³ per formula unit, formation energy -2.078 eV/atom
Same arrangement of atoms: Rb3AsF6, Rb3NdCl6, K3AuCl6, K3YI6

---

K2NaAlCl6
Space group Fm-3m (No. 225), 40 atoms in the conventional cell
Cell: a = 9.921 Å
K ×8 at 0.2500 0.7500 0.2500
Na ×4 at 0.5000 0.5000 0.5000
Al ×4 at 0.0000 0.0000 0.0000
Cl ×24 at 0.2324 0.5000 0.5000
Volume 244.1 Å³ per formula unit, formation energy -2.090 eV/atom
Same arrangement of atoms: RbK2NdF6, Sr2EuVO6, K2NaPrF6, K2AgTbCl6

* * *

## Na4Al3Si3ClO12 polymorphs (±4 kcal/mol)

a) P-43n, 344.9 Å³ per formula unit, energy above the lowest 0.0 kcal/mol
   Na: 3 O at 2.32 Å, 1 Cl at 2.71 Å
   Al: 4 O at 1.74 Å
   Si: 4 O at 1.62 Å
   Cl: 4 Na at 2.71 Å
   O: 1 Si at 1.62 Å, 1 Al at 1.74 Å, 1 Na at 2.32 Å

b) C2, 344.8 Å³ per formula unit, energy above the lowest 13.0 kcal/mol
   Na: 4 O at 2.24–3.02 Å, 1 Cl at 2.69 Å
   Al: 4 O at 1.70–1.77 Å
   Si: 4 O at 1.60–1.66 Å
   Cl: 4 Na at 2.69 Å
   O: 0 to 2 Al at 1.70–1.77 Å, 1 to 2 Na at 2.24–3.02 Å, 0 to 2 Si at 1.60–1.66 Å

* * *

## Solid-state reactions, energies at 0 K

AlCl3 + LuBr3 -> AlBr3 + LuCl3   7 ± 1.3 kcal/mol
SrO + BaCl2 -> SrCl2 + BaO   16 ± 1.9 kcal/mol
4 RbI + HfO2 -> 2 Rb2O + HfI4   314 ± 4 kcal/mol
3 BaO + 2 LaBr3 -> 3 BaBr2 + La2O3   -145 ± 5 kcal/mol
La2O3 + Lu2Se3 -> La2Se3 + Lu2O3   -51 ± 7 kcal/mol
2 BeI2 + HfF4 -> 2 BeF2 + HfI4   -49 ± 1.8 kcal/mol
3 Rb2S + La2O3 -> 3 Rb2O + La2S3   160 ± 7 kcal/mol
2 KI + Rb2O -> K2O + 2 RbI   -9 ± 3 kcal/mol
4 LaF3 + 3 ZrI4 -> 4 LaI3 + 3 ZrF4   -13 ± 5 kcal/mol
3 MgTe + 2 ScI3 -> 3 MgI2 + Sc2Te3   -40 ± 10 kcal/mol

* * *

## Mixtures of solids and their lowest-energy products at 0 K

AlCl3 + 3 Rb ⟶ Al + 3 RbCl
Formation energies (eV): AlCl3 -7.37; Rb 0.00; Al 0.00; RbCl -4.52.
ΔE = 1×(0.00) + 3×(-4.52) − 1×(-7.37) − 3×(0.00) = -6.19 ± 0.14 eV

3 TiCl4 + 3 In ⟶ TiCl3 + In3Ti2Cl9
Formation energies (eV): TiCl4 -8.581; In 0.000; TiCl3 -7.486; In3Ti2Cl9 -21.048.
ΔE = 1×(-7.486) + 1×(-21.048) − 3×(-8.581) − 3×(0.000) ≈ -2.79 ± 0.4 eV

* * *

AlCl3 + Sn: no products of lower energy found
3 TcI4 + 4 Ac -> 3 Tc + 4 AcI3   -571 ± 9 kcal/mol
WO3 + CdO -> CdWO4   -17 ± 2 kcal/mol
5 FeSe + 9 K2Se -> Fe + 2 K9Fe2Se7   -98 ± 30 kcal/mol
BaCl2 + Ni: no products of lower energy found
DyI3 + CdI2: no products of lower energy found

* * *

## Solid-state reactions, energies at 0 K

AlCl3 + NdN = AlN + NdCl3   -80 ± 5 kcal/mol
CaI2 + BaS = CaS + BaI2   -18 ± 3 kcal/mol
3 K2S + 2 AlCl3 = 6 KCl + Al2S3   -179 ± 9 kcal/mol
3 Ag2Se + 2 GaI3 = 6 AgI + Ga2Se3   -38 ± 12 kcal/mol
3 Ag2S + Zn3N2 = 2 Ag3N + 3 ZnS   34 ± 11 kcal/mol
K3N + ScBr3 = 3 KBr + ScN   -250 ± 6 kcal/mol
2 Na3N + 3 CaS = 3 Na2S + Ca3N2   -61 ± 11 kcal/mol
2 LiCl + CdS = Li2S + CdCl2   32 ± 3 kcal/mol
3 RbF + NdI3 = 3 RbI + NdF3   -103 ± 1.7 kcal/mol
CaBr2 + BaI2 = CaI2 + BaBr2   -1 ± 1 kcal/mol

* * *

## Mixtures of solids and their lowest-energy products at 0 K

AlCl3 + Re: no products of lower energy found
2 TaI5 + 5 Ca = 2 Ta + 5 CaI2   -502 ± 8 kcal/mol